Na4Co2O5 polymorphs (calculated, ±7 meV/atom)

A) P2_1/c, 143.6 Å³ per formula unit, energy above the lowest 80 meV/atom
   Na: 6 O at 2.26–2.85 Å
   Co: 3 O at 1.74–1.92 Å, 1 Co at 2.51–2.54 Å
   O: 1 to 2 Co at 1.74–1.92 Å, 4 to 5 Na at 2.26–2.85 Å
B) P2_1/c, 142.5 Å³ per formula unit, energy above the lowest 0 meV/atom
   Na: 5 to 6 O at 2.25–2.83 Å
   Co: 4 O at 1.78–1.92 Å
   O: 1 to 2 Co at 1.78–1.92 Å, 4 to 5 Na at 2.25–2.83 Å


Na2Co3O4 polymorphs (±6 kJ/mol)

a) C2/c, 108.7 Å³ per formula unit, energy above the lowest 0.0 kJ/mol
   Na: 5 O at 2.27–2.73 Å
   Co: 4 O at 1.94–2.03 Å
   Co: 4 O at 1.99–2.02 Å
   O: 3 Co at 1.99–2.02 Å, 3 Na at 2.29–2.59 Å
   O: 3 Co at 1.94–2.03 Å, 2 Na at 2.27–2.73 Å

b) Pnma, 109.4 Å³ per formula unit, energy above the lowest 31.5 kJ/mol
   Na: 6 O at 2.28–2.62 Å
   Na: 6 O at 2.46–2.66 Å
   Co: 4 O at 1.93–2.02 Å
   Co: 4 O at 1.95–2.08 Å, 1 Co at 2.56 Å
   O: 3 Co at 1.95–2.02 Å, 3 Na at 2.28–2.66 Å
   O: 3 Co at 1.98–2.08 Å, 3 Na at 2.55–2.62 Å
   O: 3 Co at 1.93–1.99 Å, 3 Na at 2.46–2.61 Å